Crystal structure (computed, ±3 kJ/mol per atom)

KErP2O9
Space group P2_1/c (No. 14), 52 atoms in the conventional cell
Cell: a = 7.529 Å, b = 10.275 Å, c = 10.117 Å, β = 91.35 °
K ×4 at 0.2413 0.7177 0.8579; neighbours 8 O at 2.64–3.12 Å
Er ×4 at 0.7556 0.6278 0.8503; neighbours 6 O at 2.23–2.25 Å
P ×4 at 0.0987 0.4001 0.8226; neighbours 4 O at 1.50–1.63 Å
P ×4 at 0.5315 0.6427 0.1446; neighbours 4 O at 1.51–1.61 Å
O ×4 at 0.0763 0.3568 0.9644; neighbours 1 P at 1.51 Å, 1 Er at 2.24 Å, 1 K at 3.12 Å
O ×4 at 0.0788 0.2905 0.7240; neighbours 1 P at 1.51 Å, 1 Er at 2.23 Å, 1 K at 2.64 Å
O ×4 at 0.9926 0.5186 0.7838; neighbours 1 P at 1.50 Å, 1 Er at 2.23 Å, 1 K at 2.86 Å
O ×4 at 0.3032 0.4501 0.8139; neighbours 2 P at 1.61 Å, 1 K at 2.83 Å
O ×4 at 0.3670 0.5690 0.1839; neighbours 1 P at 1.51 Å, 1 Er at 2.25 Å, 1 K at 2.98 Å
O ×4 at 0.5541 0.7684 0.2212; neighbours 1 P at 1.51 Å, 1 Er at 2.25 Å, 1 K at 2.76 Å
O ×4 at 0.5414 0.6623 0.9965; neighbours 1 P at 1.51 Å, 1 Er at 2.24 Å, 1 K at 2.69 Å
O ×4 at 0.2113 0.9501 0.0213; neighbours 1 O at 1.21 Å, 1 K at 2.92 Å
O ×4 at 0.7239 0.5524 0.5109; neighbours 1 O at 1.21 Å
Volume 195.6 Å³ per formula unit, formation energy −3202 kJ/mol